Polymorphs of TiAu2Al (computed, from a machine-learned potential, ±0.6 kcal/mol)

a) P4/mmm, 64.5 Å³ per formula unit, relative energy 4.4 kcal/mol; a = 3.056 Å, c = 6.912 Å
   Ti (0.500, 0.500, 0.500): 8 Au at 2.84 Å, 4 Ti at 3.06 Å, 2 Al at 3.46 Å
   Al (0.500, 0.500, 0.000): 8 Au at 2.69 Å, 2 Ti at 3.46 Å
   Au (0.000, 0.000, 0.767): 4 Al at 2.69 Å, 4 Ti at 2.84 Å, 5 Au at 3.06–3.22 Å
b) Fm-3m, 64.8 Å³ per formula unit, relative energy 0.0 kcal/mol; a = 6.377 Å
   Ti (0.500, 0.000, 0.000): 8 Au at 2.76 Å, 6 Al at 3.19 Å
   Al (0.500, 0.500, 0.000): 8 Au at 2.76 Å, 6 Ti at 3.19 Å
   Au (0.250, 0.250, 0.250): 4 Ti at 2.76 Å, 4 Al at 2.76 Å, 6 Au at 3.19 Å

---

Polymorphs of TiBr4 (±3 kJ/mol)

1) Pa-3, 166.6 Å³ per formula unit, relative energy 0.0 kJ/mol; a = 11.006 Å
   Ti (0.129, 0.129, 0.129): 4 Br at 2.31 Å
   Br (0.750, 0.750, 0.750): 1 Ti at 2.31 Å
   Br (0.006, 0.250, 0.009): 1 Ti at 2.32 Å

2) P2_1/c, 166.4 Å³ per formula unit, relative energy 0.1 kJ/mol; a = 10.041 Å, b = 6.734 Å, c = 10.059 Å, β = 101.9 °
   Ti (0.251, 0.579, 0.132): 4 Br at 2.31 Å
   Br (0.436, 0.578, 0.312): 1 Ti at 2.31 Å
   Br (0.188, 0.904, 0.073): 1 Ti at 2.32 Å
   Br (0.072, 0.414, 0.197): 1 Ti at 2.32 Å
   Br (0.310, 0.417, 0.949): 1 Ti at 2.31 Å

---

Polymorphs of TiBrO (±0.5 kcal/mol)

a) P-1, 61.0 Å³ per formula unit, energy above the lowest 65.8 kcal/mol; a = 4.025 Å, b = 10.282 Å, c = 12.109 Å, α = 99.7 °, β = 95.9 °, γ = 95.3 °
   Ti: 1 to 4 O at 2.01–2.22 Å, 2 to 3 Br at 2.56–2.73 Å, 2 to 3 Ti at 2.60–2.86 Å
   Br: 2 to 3 Ti at 2.56–2.73 Å
   O: 0 to 5 Ti at 2.01–2.22 Å, 0 to 1 O at 1.20 Å

b) P2/m, 64.2 Å³ per formula unit, energy above the lowest 67.8 kcal/mol; a = 7.714 Å, b = 3.386 Å, c = 10.312 Å, β = 107.5 °
   Ti: 2 O at 1.81–1.99 Å, 2 Br at 2.50–2.56 Å, 0 to 1 Ti at 2.88 Å
   Br: 2 Ti at 2.50–2.56 Å
   O: 1 to 3 Ti at 1.81–1.99 Å, 0 to 1 O at 1.35 Å

c) Pmmn, 55.9 Å³ per formula unit, energy above the lowest 0.0 kcal/mol; a = 3.506 Å, b = 3.771 Å, c = 8.456 Å
   Ti: 4 O at 1.96–2.21 Å, 2 Br at 2.54 Å
   Br: 2 Ti at 2.54 Å
   O: 4 Ti at 1.96–2.21 Å

---

Polymorphs of TiCo2Si (±7 meV/atom)

1) Cm, 51.9 Å³ per formula unit, energy above the lowest 398 meV/atom; a = 8.625 Å, b = 4.467 Å, c = 5.521 Å, β = 102.7 °
   Ti (0.109, 0.500, 0.788): 8 Co at 2.50–3.48 Å, 5 Si at 2.58–2.85 Å, 3 Ti at 2.77–3.89 Å
   Ti (0.339, 0.000, 0.409): 8 Co at 2.54–2.80 Å, 5 Si at 2.65–3.21 Å, 3 Ti at 2.77–3.89 Å
   Co (0.295, 0.000, 0.891): 3 Si at 2.50 Å, 5 Ti at 2.74–2.89 Å, 6 Co at 2.75–3.00 Å
   Co (0.068, 0.255, 0.179): 6 Co at 2.19–3.00 Å, 2 Si at 2.28–2.35 Å, 4 Ti at 2.51–3.48 Å
   Co (0.315, 0.500, 0.186): 2 Si at 2.27–2.51 Å, 6 Co at 2.38–2.75 Å, 3 Ti at 2.50–2.54 Å
   Si (0.059, 0.000, 0.532): 4 Co at 2.28–2.51 Å, 1 Si at 2.31 Å, 5 Ti at 2.63–2.91 Å
   Si (0.413, 0.500, 0.837): 5 Co at 2.27–2.50 Å, 1 Si at 2.31 Å, 5 Ti at 2.58–3.21 Å

2) Fm-3m, 47.3 Å³ per formula unit, energy above the lowest 0 meV/atom; a = 5.740 Å
   Ti (0.000, 0.000, 0.500): 8 Co at 2.49 Å, 6 Si at 2.87 Å
   Co (0.250, 0.750, 0.750): 4 Ti at 2.49 Å, 4 Si at 2.49 Å, 6 Co at 2.87 Å
   Si (0.500, 0.500, 0.000): 8 Co at 2.49 Å, 6 Ti at 2.87 Å

---

Polymorphs of TiCo2Sn (±3 kJ/mol)

a) Fm-3m, 55.6 Å³ per formula unit, energy above the lowest 0.0 kJ/mol
   Ti: 8 Co at 2.62 Å, 6 Sn at 3.03 Å
   Co: 4 Sn at 2.62 Å, 4 Ti at 2.62 Å, 6 Co at 3.03 Å
   Sn: 8 Co at 2.62 Å, 6 Ti at 3.03 Å
b) P4/mmm, 56.7 Å³ per formula unit, energy above the lowest 69.0 kJ/mol
   Ti: 8 Co at 2.59 Å, 2 Sn at 2.94 Å, 4 Ti at 3.11 Å
   Co: 4 Ti at 2.59 Å, 4 Sn at 2.70 Å, 6 Co at 2.73–3.14 Å
   Sn: 8 Co at 2.70 Å, 2 Ti at 2.94 Å, 4 Sn at 3.11 Å

---

Polymorphs of TiCoSi (±0.5 kcal/mol)

A) P-62m, 38.8 Å³ per formula unit, energy above the lowest 1.7 kcal/mol
   Ti: 5 Si at 2.57–2.61 Å, 6 Co at 2.69–2.92 Å, 6 Ti at 3.09–3.70 Å
   Co: 4 Si at 2.33–2.36 Å, 2 Co at 2.53 Å, 6 Ti at 2.69–2.92 Å
   Si: 3 Co at 2.33 Å, 6 Ti at 2.57 Å
   Si: 6 Co at 2.36 Å, 3 Ti at 2.61 Å
B) Pnma, 38.9 Å³ per formula unit, energy above the lowest 0.0 kcal/mol
   Ti: 6 Si at 2.61–3.29 Å, 6 Co at 2.71–2.90 Å, 6 Ti at 3.16–3.71 Å
   Co: 4 Si at 2.28–2.34 Å, 6 Ti at 2.71–2.90 Å, 2 Co at 2.73 Å
   Si: 4 Co at 2.28–2.34 Å, 6 Ti at 2.61–3.29 Å